# Crystal structures (calculated, from a machine-learned potential, ±3 kJ/mol per atom)

### K2RuNCl5O
Space group Pnma (No. 62), 40 atoms in the conventional cell
Cell: a = 12.972 Å, b = 10.283 Å, c = 6.812 Å
K ×8 at 0.8550 0.4992 0.8546; neighbours 10 Cl at 3.19–3.67 Å
Ru ×4 at 0.8938 0.2500 0.3307; neighbours 1 N at 1.74 Å, 5 Cl at 2.36 Å
N ×4 at 0.9956 0.2500 0.4960; neighbours 1 O at 1.14 Å, 1 Ru at 1.74 Å
Cl ×4 at 0.9977 0.2500 0.0437; neighbours 1 Ru at 2.37 Å, 4 K at 3.28–3.41 Å
Cl ×4 at 0.7477 0.2500 0.1236; neighbours 1 Ru at 2.36 Å, 4 K at 3.30–3.44 Å
Cl ×4 at 0.7772 0.2500 0.5996; neighbours 1 Ru at 2.38 Å, 4 K at 3.26–3.52 Å
Cl ×8 at 0.8893 0.4801 0.3207; neighbours 1 Ru at 2.37 Å, 4 K at 3.19–3.67 Å
O ×4 at 0.0563 0.2500 0.6163; neighbours 1 N at 1.14 Å
Volume 227.2 Å³ per formula unit, formation energy -1240 kJ/mol

### K2OsNCl5
Space group Cc (No. 9), 36 atoms in the conventional cell
Cell: a = 6.796 Å, b = 14.214 Å, c = 9.079 Å, β = 90.16 °
K ×4 at 0.0016 0.6328 0.7134; neighbours 10 Cl at 3.27–3.50 Å
K ×4 at 0.9996 0.6495 0.2047; neighbours 9 Cl at 3.13–3.64 Å, 2 N at 3.47 Å
Os ×4 at 0.5000 0.6156 0.4394; neighbours 1 N at 1.65 Å, 5 Cl at 2.37–2.49 Å
N ×4 at 0.0001 0.8871 0.7580; neighbours 1 Os at 1.65 Å, 2 K at 3.47 Å
Cl ×4 at 0.2444 0.5038 0.4719; neighbours 1 Os at 2.37 Å, 4 K at 3.30–3.59 Å
Cl ×4 at 0.7518 0.5027 0.4750; neighbours 1 Os at 2.37 Å, 4 K at 3.31–3.64 Å
Cl ×4 at 0.2413 0.7640 0.9562; neighbours 1 Os at 2.37 Å, 4 K at 3.14–3.31 Å
Cl ×4 at 0.7607 0.7627 0.9543; neighbours 1 Os at 2.38 Å, 4 K at 3.13–3.30 Å
Cl ×4 at 0.4977 0.6280 0.7128; neighbours 1 Os at 2.49 Å, 3 K at 3.16–3.43 Å
Volume 219.3 Å³ per formula unit, formation energy -965 kJ/mol

### K2OsNCl5
Space group P2_1 (No. 4), 18 atoms in the conventional cell
Cell: a = 6.648 Å, b = 6.695 Å, c = 9.900 Å, β = 90.48 °
K ×2 at 0.7075 0.0409 0.5012; neighbours 9 Cl at 3.13–3.54 Å, 1 N at 3.35 Å
K ×2 at 0.2826 0.5286 0.9955; neighbours 10 Cl at 3.13–3.86 Å, 1 N at 3.27 Å
Os ×2 at 0.7982 0.4839 0.2496; neighbours 1 N at 1.65 Å, 5 Cl at 2.33–2.57 Å
N ×2 at 0.0634 0.7801 0.7522; neighbours 1 Os at 1.65 Å, 2 K at 3.27–3.35 Å
Cl ×2 at 0.4377 0.2879 0.7467; neighbours 1 Os at 2.57 Å, 4 K at 3.13–3.59 Å
Cl ×2 at 0.0547 0.7204 0.2456; neighbours 1 Os at 2.33 Å, 3 K at 3.18–3.86 Å
Cl ×2 at 0.7885 0.5194 0.4869; neighbours 1 Os at 2.36 Å, 4 K at 3.25–3.54 Å
Cl ×2 at 0.5125 0.8060 0.7477; neighbours 1 Os at 2.38 Å, 4 K at 3.19–3.44 Å
Cl ×2 at 0.7711 0.5190 0.0128; neighbours 1 Os at 2.36 Å, 4 K at 3.25–3.43 Å
Volume 220.3 Å³ per formula unit, formation energy -1003 kJ/mol

### K4NaCl5
Space group C2/m (No. 12), 20 atoms in the conventional cell
Cell: a = 14.329 Å, b = 4.305 Å, c = 10.591 Å, β = 119.57 °
K ×4 at 0.1035 0.5000 0.9000; neighbours 6 Cl at 3.06–3.15 Å
K ×4 at 0.1969 0.0000 0.3066; neighbours 6 Cl at 3.06–3.13 Å
Na ×2 at 0.5000 0.5000 0.5000; neighbours 6 Cl at 2.91–2.93 Å
Cl ×2 at 0.0000 0.0000 0.0000; neighbours 6 K at 3.08 Å
Cl ×4 at 0.0898 0.5000 0.4084; neighbours 2 Na at 2.91 Å, 4 K at 3.06–3.13 Å
Cl ×4 at 0.6949 0.5000 0.7855; neighbours 1 Na at 2.93 Å, 5 K at 3.06–3.15 Å
Volume 284.1 Å³ per formula unit, formation energy -2146 kJ/mol